Crystal structures (computed, ±1.2 kcal/mol per atom)

### FeOF
Space group Pm (No. 6), 36 atoms in the conventional cell
Cell: a = 9.231 Å, b = 3.027 Å, c = 13.910 Å, β = 90.21 °
Fe ×1; neighbours 3 O at 1.89 Å, 3 F at 2.07–2.10 Å
Fe ×1; neighbours 1 O at 1.82 Å, 5 F at 1.97–2.00 Å
Fe ×1; neighbours 3 O at 1.87–1.91 Å, 3 F at 2.08 Å
Fe ×1; neighbours 3 O at 1.81–1.90 Å, 3 F at 2.13–2.25 Å
Fe ×1; neighbours 3 O at 1.87–1.93 Å, 3 F at 2.06 Å
Fe ×1; neighbours 3 O at 1.89–1.90 Å, 3 F at 2.07–2.09 Å
Fe ×1; neighbours 3 O at 1.89 Å, 3 F at 2.05–2.12 Å
Fe ×1; neighbours 5 O at 1.95–1.99 Å, 1 F at 2.13 Å
Fe ×1; neighbours 3 O at 1.86–1.90 Å, 3 F at 2.08–2.14 Å
Fe ×1; neighbours 3 O at 1.85–1.91 Å, 3 F at 2.07–2.18 Å
Fe ×1; neighbours 3 O at 1.85–1.89 Å, 3 F at 2.10–2.20 Å
Fe ×1; neighbours 3 O at 1.83–1.91 Å, 3 F at 2.11–2.15 Å
O ×1; neighbours 3 Fe at 1.87–1.91 Å
O ×1; neighbours 3 Fe at 1.89 Å
O ×1; neighbours 3 Fe at 1.89 Å
O ×1; neighbours 3 Fe at 1.87–1.90 Å
O ×1; neighbours 3 Fe at 1.82–1.93 Å
O ×1; neighbours 3 Fe at 1.81–1.99 Å
O ×1; neighbours 3 Fe at 1.89–1.91 Å
O ×1; neighbours 3 Fe at 1.83–1.96 Å
O ×1; neighbours 3 Fe at 1.85–1.90 Å
O ×1; neighbours 3 Fe at 1.85–1.95 Å
O ×1; neighbours 3 Fe at 1.89 Å
O ×1; neighbours 3 Fe at 1.86–1.91 Å
F ×1; neighbours 3 Fe at 1.97–2.25 Å
F ×1; neighbours 3 Fe at 2.05–2.13 Å
F ×1; neighbours 3 Fe at 2.06–2.14 Å
F ×1; neighbours 3 Fe at 2.07–2.13 Å
F ×1; neighbours 3 Fe at 2.07–2.12 Å
F ×1; neighbours 3 Fe at 2.08 Å
F ×1; neighbours 3 Fe at 1.98–2.18 Å
F ×1; neighbours 3 Fe at 2.07–2.11 Å
F ×1; neighbours 3 Fe at 2.09 Å
F ×1; neighbours 3 Fe at 2.07–2.10 Å
F ×1; neighbours 3 Fe at 2.00–2.20 Å
F ×1; neighbours 3 Fe at 2.08–2.15 Å
Volume 32.4 Å³ per formula unit, formation energy -144 kcal/mol

---

### K2AgBi
Space group Cmcm (No. 63), 16 atoms in the conventional cell
Cell: a = 10.487 Å, b = 8.324 Å, c = 6.289 Å
K ×8; neighbours 4 Bi at 3.57–3.68 Å, 7 K at 3.64–4.46 Å, 4 Ag at 3.77–3.97 Å
Ag ×4; neighbours 2 Bi at 2.77 Å, 2 Ag at 3.14 Å, 8 K at 3.77–3.97 Å
Bi ×4; neighbours 2 Ag at 2.77 Å, 8 K at 3.57–3.68 Å
Volume 137.3 Å³ per formula unit, formation energy -35 kcal/mol